Crystal structures (computed, ±1.5 kcal/mol per atom)

K3YN6
Space group R-3c (No. 167), 60 atoms in the conventional cell
Cell: a = 8.811 Å, c = 15.815 Å
K ×18 at 0.4149 0.3333 0.5833; neighbours 8 N at 2.79–3.07 Å
Y ×6 at 0.3333 0.6667 0.6667; neighbours 6 N at 2.33 Å
N ×36 at 0.2666 0.8568 0.5952; neighbours 1 N at 1.23 Å, 1 Y at 2.33 Å, 4 K at 2.79–3.07 Å
Volume 177.2 Å³ per formula unit, formation energy −45 kcal/mol

Mg16ErAl12
Space group I-43m (No. 217), 58 atoms in the conventional cell
Cell: a = 10.489 Å
Er ×2 at 0.5000 0.5000 0.5000; neighbours 12 Al at 3.20 Å, 4 Mg at 3.24 Å
Mg ×24 at 0.6424 0.6424 0.9618; neighbours 5 Al at 2.85–3.17 Å, 8 Mg at 3.02–3.50 Å
Mg ×8 at 0.3219 0.3219 0.6781; neighbours 6 Mg at 3.02–3.50 Å, 6 Al at 3.14 Å, 1 Er at 3.24 Å
Al ×24 at 0.5904 0.5904 0.2233; neighbours 3 Al at 2.68–2.76 Å, 7 Mg at 2.85–3.17 Å, 1 Er at 3.20 Å
Volume 577.0 Å³ per formula unit, formation energy −56 kcal/mol

UMnC2
Space group Pnma (No. 62), 16 atoms in the conventional cell
Cell: a = 5.055 Å, b = 2.737 Å, c = 12.702 Å
U ×4 at 0.8983 0.2500 0.5936; neighbours 5 C at 2.33–2.57 Å, 10 U at 2.74–4.87 Å, 7 Mn at 3.03–3.98 Å
Mn ×4 at 0.5849 0.2500 0.3064; neighbours 5 C at 1.99–2.11 Å, 4 Mn at 2.74–2.91 Å, 7 U at 3.03–3.98 Å
C ×4 at 0.6656 0.2500 0.7515; neighbours 4 Mn at 1.99–2.00 Å, 2 U at 2.33–2.39 Å
C ×4 at 0.4994 0.2500 0.4688; neighbours 2 C at 1.58 Å, 1 Mn at 2.11 Å, 3 U at 2.56 Å
Volume 43.9 Å³ per formula unit, formation energy 19 kcal/mol

Ca2CrO5
Space group C2 (No. 5), 32 atoms in the conventional cell
Cell: a = 16.022 Å, b = 5.371 Å, c = 5.223 Å, β = 108.37 °
Ca ×4 at 0.8579 0.9659 0.8107; neighbours 7 O at 2.30–3.07 Å
Ca ×4 at 0.6415 0.9582 0.5929; neighbours 7 O at 2.26–3.09 Å
Cr ×2 at 0.0000 0.4612 0.0000; neighbours 6 O at 1.73–2.22 Å
Cr ×2 at 0.5000 0.4587 0.5000; neighbours 6 O at 1.69–2.19 Å
O ×4 at 0.7510 0.7223 0.4856; neighbours 4 Ca at 2.36–2.39 Å
O ×4 at 0.8985 0.5500 0.0185; neighbours 1 Cr at 1.73 Å, 3 Ca at 2.37–3.09 Å
O ×4 at 0.8993 0.0454 0.2813; neighbours 1 Cr at 1.72 Å, 3 Ca at 2.37–3.07 Å
O ×4 at 0.5381 0.2511 0.3194; neighbours 2 Cr at 1.69–2.22 Å, 2 Ca at 2.30–2.40 Å
O ×4 at 0.9599 0.2457 0.7343; neighbours 2 Cr at 1.77–2.19 Å, 2 Ca at 2.26–2.35 Å
Volume 106.6 Å³ per formula unit, formation energy −425 kcal/mol

Li2Co4OF8
Space group P-1 (No. 2), 30 atoms in the conventional cell
Cell: a = 6.621 Å, b = 7.429 Å, c = 7.791 Å, α = 90.70 °, β = 113.22 °, γ = 106.49 °
Li ×2 at 0.1484 0.1906 0.3442; neighbours 4 F at 1.87–2.01 Å
Li ×2 at 0.6463 0.8046 0.0537; neighbours 4 F at 1.86–1.93 Å
Co ×2 at 0.0862 0.5037 0.8197; neighbours 1 O at 1.96 Å, 5 F at 1.98–2.22 Å
Co ×2 at 0.3203 0.8213 0.5656; neighbours 1 O at 1.93 Å, 4 F at 2.01–2.18 Å
Co ×2 at 0.1536 0.8623 0.0945; neighbours 5 F at 1.98–2.11 Å, 1 O at 1.98 Å
Co ×2 at 0.4538 0.6202 0.3076; neighbours 1 O at 1.97 Å, 5 F at 2.02–2.21 Å
O ×2 at 0.1997 0.7098 0.3054; neighbours 4 Co at 1.93–1.98 Å
F ×2 at 0.0543 0.0031 0.8564; neighbours 2 Li at 1.87–1.93 Å, 2 Co at 2.06–2.11 Å
F ×2 at 0.0615 0.6941 0.6393; neighbours 1 Li at 1.87 Å, 2 Co at 2.00 Å
F ×2 at 0.1153 0.3680 0.0756; neighbours 3 Co at 2.05–2.22 Å
F ×2 at 0.3035 0.3851 0.7858; neighbours 1 Li at 1.91 Å, 2 Co at 1.98–2.02 Å
F ×2 at 0.4653 0.3625 0.3923; neighbours 1 Li at 2.01 Å, 3 Co at 2.04–2.18 Å
F ×2 at 0.5645 0.9148 0.8291; neighbours 1 Li at 1.89 Å, 2 Co at 1.98–2.01 Å
F ×2 at 0.3143 0.0906 0.5537; neighbours 1 Li at 1.87 Å, 2 Co at 2.02–2.21 Å
F ×2 at 0.6585 0.2882 0.9728; neighbours 1 Li at 1.86 Å, 3 Co at 2.04–2.20 Å
Volume 167.2 Å³ per formula unit, formation energy −804 kcal/mol

LiMnPO4
Space group Fdd2 (No. 43), 56 atoms in the conventional cell
Cell: a = 5.680 Å, b = 11.196 Å, c = 9.273 Å
Li ×8 at 0.5000 0.5000 0.3157; neighbours 6 O at 2.07–2.32 Å
Mn ×8 at 0.5000 0.5000 0.9380; neighbours 6 O at 2.06–2.30 Å
P ×8 at 0.2500 0.7500 0.3707; neighbours 4 O at 1.53–1.55 Å
O ×16 at 0.8982 0.3260 0.4767; neighbours 1 P at 1.55 Å, 2 Mn at 2.06–2.30 Å, 1 Li at 2.32 Å
O ×16 at 0.5892 0.3245 0.2736; neighbours 1 P at 1.53 Å, 2 Li at 2.07–2.29 Å, 1 Mn at 2.24 Å
Volume 73.7 Å³ per formula unit, formation energy −410 kcal/mol

K2AgMoI6
Space group Fm-3m (No. 225), 40 atoms in the conventional cell
Cell: a = 11.452 Å
K ×8 at 0.2500 0.2500 0.2500; neighbours 12 I at 4.05 Å
Ag ×4 at 0.0000 0.5000 0.5000; neighbours 6 I at 2.94 Å
Mo ×4 at 0.0000 0.5000 0.0000; neighbours 6 I at 2.78 Å
I ×24 at 0.7429 0.0000 0.0000; neighbours 1 Mo at 2.78 Å, 1 Ag at 2.94 Å, 4 K at 4.05 Å
Volume 375.5 Å³ per formula unit, formation energy −173 kcal/mol

Gd2Se2O
Space group Pnma (No. 62), 20 atoms in the conventional cell
Cell: a = 16.028 Å, b = 3.927 Å, c = 7.027 Å
Gd ×4 at 0.0396 0.7500 0.6991; neighbours 3 O at 2.31 Å, 6 Se at 3.02–3.94 Å
Gd ×4 at 0.8384 0.2500 0.7418; neighbours 1 O at 2.25 Å, 5 Se at 2.82–2.92 Å
Se ×4 at 0.1801 0.2500 0.5518; neighbours 6 Gd at 2.86–3.94 Å
Se ×4 at 0.5990 0.2500 0.4911; neighbours 5 Gd at 2.82–3.08 Å
O ×4 at 0.5305 0.7500 0.1285; neighbours 4 Gd at 2.25–2.32 Å
Volume 110.6 Å³ per formula unit, formation energy −319 kcal/mol